## BaLaCrNbO6 polymorphs (computed, ±6 kJ/mol)

A) F-43m, 125.3 Å³ per formula unit, energy above the lowest 0.0 kJ/mol; a = 7.944 Å
   Ba (0.250, 0.750, 0.250): 12 O at 2.81 Å
   La (0.750, 0.750, 0.250): 12 O at 2.81 Å
   Nb (0.000, 0.000, 0.000): 6 O at 2.00 Å
   Cr (0.000, 0.000, 0.500): 6 O at 1.97 Å
   O (0.000, 0.748, 0.000): 1 Cr at 1.97 Å, 1 Nb at 2.00 Å, 2 Ba at 2.81 Å, 2 La at 2.81 Å

B) P3, 155.7 Å³ per formula unit, energy above the lowest 84.2 kJ/mol; a = 5.927 Å, c = 5.116 Å
   Ba (0.667, 0.333, 0.040): 6 O at 2.67 Å
   La (0.333, 0.667, 0.555): 6 O at 2.41–2.44 Å
   Nb (0.000, 0.000, 0.543): 6 O at 2.00–2.03 Å, 2 Cr at 2.48–2.64 Å
   Cr (0.000, 0.000, 0.058): 6 O at 2.05–2.07 Å, 2 Nb at 2.48–2.64 Å
   O (0.717, 0.973, 0.307): 1 Nb at 2.00 Å, 1 Cr at 2.05 Å, 1 La at 2.44 Å, 1 Ba at 2.68 Å
   O (0.245, 0.965, 0.795): 1 Nb at 2.03 Å, 1 Cr at 2.07 Å, 1 La at 2.41 Å, 1 Ba at 2.67 Å